Relaxed crystal structure (calculated, from a machine-learned potential, ±0.03 eV/atom)

MgNi2Fe2O6
Space group R-3 (No. 148), 33 atoms in the conventional cell
Cell: a = 5.043 Å, c = 14.582 Å
Mg ×3 at 0.3333 0.6667 0.1667
Fe ×6 at 0.0000 0.0000 0.1403
Ni ×6 at 0.0000 0.0000 0.3289
O ×18 at 0.9917 0.6450 0.0886
Volume 107.1 Å³ per formula unit, formation energy -1.724 eV/atom
Same arrangement of atoms: MgZn2Fe2O6

* * *

Relaxed crystal structures

### MgNi2Fe4O8
Space group P-1 (No. 2), 15 atoms in the conventional cell
Cell: a = 5.835 Å, b = 5.836 Å, c = 6.041 Å, α = 93.59 °, β = 114.27 °, γ = 119.64 °
Mg ×1 at 0.0000 0.0000 0.0000
Fe ×2 at 0.7302 0.8128 0.5248
Fe ×1 at 0.5000 0.0000 0.0000
Fe ×1 at 0.5000 0.5000 0.0000
Ni ×1 at 0.0000 0.5000 0.0000
Ni ×1 at 0.0000 0.5000 0.5000
O ×2 at 0.9693 0.2460 0.2285
O ×2 at 0.5522 0.2590 0.8114
O ×2 at 0.9642 0.7504 0.2438
O ×2 at 0.4772 0.2560 0.2328
Volume 153.5 Å³ per formula unit, formation energy -1.560 eV/atom

### MgNi2Fe2O6
Space group R-3 (No. 148), 33 atoms in the conventional cell
Cell: a = 5.032 Å, c = 14.681 Å
Mg ×3 at 0.6667 0.3333 0.3333
Fe ×6 at 0.3333 0.6667 0.4915
Ni ×6 at 0.0000 0.0000 0.6447
O ×18 at 0.3600 0.3592 0.5841
Volume 107.3 Å³ per formula unit, formation energy -1.704 eV/atom
Same arrangement of atoms: Sr2Pr2PtO6, MgCo2Al2O6

### MgNi2Fe4O8
Space group Cm (No. 8), 30 atoms in the conventional cell
Cell: a = 10.337 Å, b = 5.966 Å, c = 6.351 Å, β = 126.67 °
Mg ×2 at 0.6990 0.5000 0.2036
Fe ×2 at 0.3845 0.5000 0.8799
Fe ×2 at 0.3006 0.0000 0.8063
Fe ×2 at 0.1259 0.5000 0.3473
Fe ×2 at 0.1244 0.5000 0.9032
Ni ×4 at 0.9313 0.2287 0.4291
O ×2 at 0.8842 0.5000 0.1796
O ×4 at 0.1688 0.2661 0.6802
O ×2 at 0.8824 0.5000 0.5895
O ×4 at 0.5737 0.7663 0.0630
O ×2 at 0.8652 0.0000 0.1613
O ×2 at 0.8651 0.0000 0.5638
Volume 157.1 Å³ per formula unit, formation energy -1.511 eV/atom

### MgNi6Fe7O16
Space group C2/m (No. 12), 60 atoms in the conventional cell
Cell: a = 10.296 Å, b = 5.975 Å, c = 10.167 Å, β = 108.34 °
Mg ×2 at 0.5000 0.0000 0.5000
Fe ×2 at 0.0000 0.0000 0.5000
Fe ×4 at 0.7493 0.0000 0.7291
Fe ×8 at 0.0009 0.7485 0.2497
Ni ×4 at 0.7503 0.0000 0.2634
Ni ×2 at 0.0000 0.0000 0.0000
Ni ×4 at 0.2500 0.7500 0.0000
Ni ×2 at 0.5000 0.0000 0.0000
O ×4 at 0.1034 0.0000 0.3567
O ×4 at 0.8724 0.0000 0.1229
O ×8 at 0.1209 0.7468 0.1222
O ×8 at 0.3830 0.7438 0.3713
O ×4 at 0.3699 0.0000 0.1234
O ×4 at 0.6027 0.0000 0.3542
Volume 296.8 Å³ per formula unit, formation energy -1.504 eV/atom

### MgNi4Fe2O8
Space group Imm2 (No. 44), 30 atoms in the conventional cell
Cell: a = 5.833 Å, b = 5.979 Å, c = 8.957 Å
Mg ×2 at 0.0000 0.5000 0.5976
Fe ×2 at 0.0000 0.0000 0.6495
Fe ×2 at 0.0000 0.5000 0.3154
Ni ×4 at 0.7766 0.0000 0.3029
Ni ×4 at 0.5000 0.7399 0.4990
O ×4 at 0.5000 0.2814 0.7290
O ×4 at 0.5000 0.7783 0.2591
O ×4 at 0.7416 0.0000 0.5203
O ×4 at 0.7516 0.5000 0.4604
Volume 156.2 Å³ per formula unit, formation energy -1.434 eV/atom

### Mg6NiFeO8
Space group P4/mmm (No. 123), 16 atoms in the conventional cell
Cell: a = 4.196 Å, c = 8.406 Å
Mg ×1 at 0.0000 0.0000 0.0000
Mg ×1 at 0.0000 0.0000 0.5000
Mg ×4 at 0.5000 0.0000 0.2524
Fe ×1 at 0.5000 0.5000 0.0000
Ni ×1 at 0.5000 0.5000 0.5000
O ×2 at 0.5000 0.5000 0.2542
O ×2 at 0.0000 0.0000 0.2498
O ×2 at 0.5000 0.0000 0.0000
O ×2 at 0.5000 0.0000 0.5000
Volume 148.0 Å³ per formula unit, formation energy -2.674 eV/atom
Same arrangement of atoms: Mg6YCrO8, SrMg6BiO8, SrMg6ZnO8, Mg6NiYO8

### MgNi4Fe2O8
Space group R-3m (No. 166), 45 atoms in the conventional cell
Cell: a = 5.781 Å, c = 15.458 Å
Mg ×3 at 0.6667 0.3333 0.3333
Fe ×6 at 0.6667 0.3333 0.1798
Ni ×9 at 0.1667 0.8333 0.3333
Ni ×3 at 0.0000 0.0000 0.5000
O ×18 at 0.8292 0.6585 0.4177
O ×6 at 0.3333 0.6667 0.3966
Volume 149.2 Å³ per formula unit, formation energy -1.486 eV/atom
Same arrangement of atoms: MgZn2Ni4S8

### MgNiFeP2O9
Space group Pnma (No. 62), 56 atoms in the conventional cell
Cell: a = 13.673 Å, b = 6.180 Å, c = 7.145 Å
Mg ×4 at 0.7156 0.7500 0.4257
Fe ×4 at 0.6207 0.7500 0.8610
Ni ×4 at 0.5000 0.0000 0.5000
P ×4 at 0.5770 0.2500 0.8669
P ×4 at 0.8123 0.7500 0.8825
O ×8 at 0.1272 0.4620 0.1161
O ×4 at 0.0278 0.2500 0.8249
O ×4 at 0.5571 0.7500 0.6147
O ×4 at 0.7494 0.7500 0.7038
O ×8 at 0.1477 0.0596 0.6189
O ×4 at 0.2396 0.7500 0.4547
O ×4 at 0.9986 0.7500 0.5195
Volume 150.9 Å³ per formula unit, formation energy -2.207 eV/atom